Li3NiLaO4 polymorphs (calculated, ±6 kJ/mol)

1) I4_1/a, 99.1 Å³ per formula unit, relative energy 0.0 kJ/mol
   Li: 4 O at 1.93–2.05 Å
   La: 8 O at 2.48–2.62 Å
   Ni: 4 O at 1.90–2.01 Å
   O: 1 Ni at 1.90–2.01 Å, 3 Li at 1.93–2.05 Å, 2 La at 2.48–2.62 Å
2) P-1, 99.1 Å³ per formula unit, relative energy 0.0 kJ/mol
   Li: 4 O at 1.92–2.05 Å
   La: 8 O at 2.48–2.64 Å
   Ni: 4 O at 1.90–2.01 Å
   O: 1 Ni at 1.90–2.01 Å, 3 Li at 1.92–2.05 Å, 2 La at 2.48–2.64 Å